# Relaxed crystal structures (calculated, ±0.05 eV per atom)

### Hg3HfSe2Cl6
Space group P2_1/c (No. 14), 24 atoms in the conventional cell
Cell: a = 6.518 Å, b = 7.465 Å, c = 13.039 Å, β = 92.18 °
Hf ×2 at 0.0000 0.0000 0.5000
Hg ×4 at 0.4947 0.2991 0.2369
Hg ×2 at 0.5000 0.0000 0.0000
Se ×4 at 0.3124 0.9613 0.8303
Cl ×4 at 0.6793 0.1449 0.4419
Cl ×4 at 0.1346 0.2846 0.5669
Cl ×4 at 0.8530 0.5552 0.1669
Volume 317.0 Å³ per formula unit, formation energy -14.82 eV per formula unit

---

### Sn2SeS2
Space group Pnma (No. 62), 20 atoms in the conventional cell
Cell: a = 9.195 Å, b = 3.780 Å, c = 13.908 Å
Sn ×4 at 0.1609 0.2500 0.4471
Sn ×4 at 0.4681 0.7500 0.3237
Se ×4 at 0.3372 0.7500 0.5116
S ×4 at 0.2773 0.2500 0.2836
S ×4 at 0.9844 0.7500 0.3937
Volume 120.9 Å³ per formula unit, formation energy -2.46 eV per formula unit

---

### BeTiAu2
Space group R3m (No. 160), 12 atoms in the conventional cell
Cell: a = 4.214 Å, c = 11.863 Å
Ti ×3 at 0.3333 0.6667 0.1770
Be ×3 at 0.0000 0.0000 0.9588
Au ×3 at 0.3333 0.6667 0.9523
Au ×3 at 0.6667 0.3333 0.0787
Volume 60.9 Å³ per formula unit, formation energy -0.88 eV per formula unit

---

### Zr2MnTc
Space group Fm-3m (No. 225), 16 atoms in the conventional cell
Cell: a = 6.517 Å
Zr ×8 at 0.2500 0.7500 0.7500
Mn ×4 at 0.0000 0.0000 0.0000
Tc ×4 at 0.5000 0.0000 0.0000
Volume 69.2 Å³ per formula unit, formation energy -0.88 eV per formula unit
Same arrangement of atoms: LiIrZn2, LiZr2Re, LiPdZn2, Ta2MoPt